Relaxed crystal structures (calculated, from a machine-learned potential, ±0.03 eV/atom)

### PbTiO3
Space group I4/m (No. 87), 40 atoms in the conventional cell
Cell: a = 12.285 Å, c = 3.795 Å
Ti ×8 at 0.3572 0.9681 0.0000; neighbours 6 O at 1.76–2.28 Å
Pb ×8 at 0.3504 0.6648 0.0000; neighbours 5 O at 2.20–2.56 Å
O ×8 at 0.4720 0.1046 0.0000; neighbours 4 Ti at 1.96–2.28 Å
O ×8 at 0.2387 0.0481 0.0000; neighbours 1 Ti at 1.76 Å, 2 Pb at 2.45 Å
O ×8 at 0.2890 0.8331 0.0000; neighbours 1 Ti at 1.86 Å, 3 Pb at 2.20–2.56 Å
Volume 71.6 Å³ per formula unit, formation energy -2.458 eV/atom

---

### PbTiO3
Space group Pm-3m (No. 221), 5 atoms in the conventional cell
Cell: a = 3.913 Å
Ti ×1 at 0.0000 0.0000 0.0000; neighbours 6 O at 1.96 Å
Pb ×1 at 0.5000 0.5000 0.5000; neighbours 12 O at 2.77 Å
O ×3 at 0.0000 0.5000 0.0000; neighbours 2 Ti at 1.96 Å, 4 Pb at 2.77 Å
Volume 59.9 Å³ per formula unit, formation energy -2.445 eV/atom
Same arrangement of atoms: NaGeO3, RbSmO3, PbHfO3, BaHfS3

---

### PbTi3O7
Space group P2_1/m (No. 11), 22 atoms in the conventional cell
Cell: a = 6.567 Å, b = 3.798 Å, c = 10.684 Å, β = 98.20 °
Ti ×2 at 0.0532 0.7500 0.8994; neighbours 6 O at 1.84–2.04 Å
Ti ×2 at 0.1949 0.7500 0.5638; neighbours 6 O at 1.74–2.28 Å
Ti ×2 at 0.7581 0.7500 0.6573; neighbours 6 O at 1.81–2.09 Å
Pb ×2 at 0.5063 0.7500 0.1509; neighbours 7 O at 2.32–3.01 Å
O ×2 at 0.9735 0.7500 0.0737; neighbours 3 Ti at 1.93–2.00 Å
O ×2 at 0.2449 0.7500 0.3813; neighbours 3 Ti at 1.94–2.02 Å
O ×2 at 0.8562 0.7500 0.4797; neighbours 4 Ti at 1.97–2.28 Å
O ×2 at 0.3348 0.7500 0.9456; neighbours 1 Ti at 1.84 Å, 3 Pb at 2.32–2.46 Å
O ×2 at 0.4540 0.7500 0.6289; neighbours 2 Ti at 1.74–1.98 Å, 2 Pb at 3.01 Å
O ×2 at 0.0657 0.7500 0.7157; neighbours 3 Ti at 1.94–2.03 Å
O ×2 at 0.7487 0.7500 0.8254; neighbours 2 Ti at 1.81–2.04 Å, 2 Pb at 2.57 Å
Volume 131.9 Å³ per formula unit, formation energy -2.920 eV/atom

---

### Pb9TiO11
Space group P4 (No. 75), 21 atoms in the conventional cell
Cell: a = 8.902 Å, c = 4.779 Å
Ti ×1 at 0.0000 0.0000 0.0342; neighbours 5 O at 1.72–1.98 Å
Pb ×4 at 0.8022 0.3940 0.7516; neighbours 4 O at 2.29–2.34 Å
Pb ×4 at 0.8958 0.6912 0.2534; neighbours 5 O at 2.30–2.98 Å
Pb ×1 at 0.5000 0.5000 0.2325; neighbours 4 O at 2.30 Å
O ×4 at 0.9009 0.1984 0.0011; neighbours 1 Ti at 1.98 Å, 3 Pb at 2.29–2.39 Å
O ×4 at 0.6995 0.5994 0.9897; neighbours 4 Pb at 2.29–2.34 Å
O ×2 at 0.5000 0.0000 0.9938; neighbours 4 Pb at 2.30 Å
O ×1 at 0.0000 0.0000 0.3932; neighbours 1 Ti at 1.72 Å, 4 Pb at 2.98 Å
Volume 378.7 Å³ per formula unit, formation energy -1.383 eV/atom